Mixtures of solids and their lowest-energy products at 0 K (computed, machine-learned potential)

RuF4 + 2 Zn = Ru + 2 ZnF2   -7.78 ± 0.14 eV
MnO + Sm2O3: no products of lower energy found
HfBr4 + 5 Zn = 2 ZnBr2 + HfZn3   -0.13 ± 0.2 eV
Cr2O3 + 2 La = 2 Cr + La2O3   -6.82 ± 0.14 eV
PbI2 + RhI3: no products of lower energy found
OsTe2 + Pd = Os + PdTe2   -0.59 ± 0.15 eV

3 RuF4 + 4 Ce = 3 Ru + 4 CeF3   -4458 ± 40 kJ/mol
3 H2S + 2 Dy = 3 H2 + Dy2S3   -990 ± 60 kJ/mol
PbBr2 + HgBr2: no products of lower energy found
MgO + CO2 = MgCO3   -93 ± 8 kJ/mol

RuF3 + 3 EuF2 ⟶ Ru + 3 EuF3   −5.95 ± 0.3 eV
2 PdF2 + XeF2 ⟶ Xe + 2 PdF3   −1.02 ± 0.18 eV
AlCl3 + VCl5: no products of lower energy found
PmCl3 + Cd: no products of lower energy found
NdCl3 + NbCl5: no products of lower energy found
3 UF6 + 2 In ⟶ 2 InF3 + 3 UF4   −12.22 ± 0.5 eV
PmBr3 + HBr: no products of lower energy found
RuCl3 + 3 Rb ⟶ Ru + 3 RbCl   −10.90 ± 0.14 eV
NiSe + Mg ⟶ Ni + MgSe   −2.23 ± 0.12 eV
3 IrTe2 + 4 Ce ⟶ 3 Ir + 2 Ce2Te3   −14.72 ± 0.5 eV

RuF3 + InF3: no products of lower energy found

EuCl3 + NdCl3: no products of lower energy found

RuF3 + AsF3: no products of lower energy found
As2O3 + 3 Ag2O → 4 Ag + 2 AgAsO3   -3.06 ± 0.3 eV
Eu2O3 + Dy2O3: no products of lower energy found
PuSe2 + In2Se3: no products of lower energy found
KBr + PBr5: no products of lower energy found
2 PI3 + Hg2I2 → 2 HgI2 + 2 PI2   -0.98 ± 0.09 eV
PtF4 + MoF6: no products of lower energy found
DyBr3 + FeBr2: no products of lower energy found
HfSe2 + PdSe2: no products of lower energy found
CaF2 + FeF2: no products of lower energy found

RuF3 + YF3: no products of lower energy found
Tm2Te3 + PuTe2: no products of lower energy found
5 Sm2Se3 + 5 P2Se5 = 11 Se + 10 PSe + Sm10Se19   −2.12 ± 1.5 eV
4 In2Se3 + 3 Cr = Cr3Se4 + 8 InSe   −1.86 ± 0.9 eV
TmBr3 + Sn: no products of lower energy found
Pm2S3 + SrS: no products of lower energy found
Lu2Te3 + As2Te3: no products of lower energy found
2 Ta3N5 + 7 Ac = 7 AcN + 3 Ta2N   −8.46 ± 1.9 eV

Relaxed crystal structures (±5 kJ/mol per atom)

### Na3RuF6
Space group R-3 (No. 148), 30 atoms in the conventional cell
Cell: a = 5.578 Å, c = 14.987 Å
Na ×6 at 0.3333 0.6667 0.3738
Na ×3 at 0.0000 0.0000 0.5000
Ru ×3 at 0.6667 0.3333 0.3333
F ×18 at 0.2768 0.9370 0.5958
Volume 134.6 Å³ per formula unit, formation energy -2426 kJ/mol

### Ti2TcGa
Space group P4/mmm (No. 123), 4 atoms in the conventional cell
Cell: a = 3.180 Å, c = 6.010 Å
Ti ×2 at 0.0000 0.0000 0.2603
Ga ×1 at 0.5000 0.5000 0.0000
Tc ×1 at 0.5000 0.5000 0.5000
Volume 60.8 Å³ per formula unit, formation energy -219 kJ/mol
Same arrangement of atoms: BeCo2Ge

### SrMg6SiO8
Space group P1 (No. 1), 16 atoms in the conventional cell
Cell: a = 4.187 Å, b = 4.190 Å, c = 10.142 Å, α = 89.95 °, β = 82.06 °, γ = 89.42 °
Sr ×1 at 0.3951 0.5286 0.0247
Mg ×1 at 0.0070 0.9978 0.4990
Mg ×1 at 0.5007 0.4974 0.5077
Mg ×1 at 0.9309 0.5028 0.7201
Mg ×1 at 0.0601 0.4968 0.3125
Mg ×1 at 0.4350 0.9954 0.7178
Mg ×1 at 0.5956 0.9992 0.2647
Si ×1 at 0.9701 0.0590 0.9237
O ×1 at 0.9088 0.9932 0.7455
O ×1 at 0.0796 0.9971 0.2951
O ×1 at 0.4382 0.4976 0.7083
O ×1 at 0.5684 0.4980 0.2899
O ×1 at 0.9083 0.4500 0.9126
O ×1 at 0.0007 0.4978 0.5101
O ×1 at 0.6994 0.9917 0.0573
O ×1 at 0.5020 0.9976 0.5109
Volume 176.2 Å³ per formula unit, formation energy -4367 kJ/mol

### NaZnSnPS2O12
Space group Cc (No. 9), 216 atoms in the conventional cell
Cell: a = 14.510 Å, b = 8.384 Å, c = 22.367 Å, β = 90.47 °
Na ×4 at 0.4931 0.5122 0.5088
Na ×4 at 0.6573 0.0006 0.8317
Na ×4 at 0.3425 0.0926 0.1747
Zn ×4 at 0.9890 0.0052 0.6528
Zn ×4 at 0.6663 0.0011 0.9738
Zn ×4 at 0.3418 0.9919 0.3141
Sn ×4 at 0.5015 0.4980 0.3564
Sn ×4 at 0.6650 0.9921 0.6794
Sn ×4 at 0.3381 0.0164 0.0185
P ×4 at 0.5010 0.2053 0.2494
P ×4 at 0.8100 0.1324 0.5780
P ×4 at 0.4849 0.1538 0.9168
S ×4 at 0.8483 0.1391 0.2548
S ×4 at 0.6421 0.6497 0.2488
S ×4 at 0.6688 0.6982 0.5795
S ×4 at 0.5200 0.1413 0.5816
S ×4 at 0.3364 0.7120 0.9145
S ×4 at 0.1897 0.1448 0.9123
O ×4 at 0.5163 0.3073 0.3064
O ×4 at 0.8851 0.0719 0.3122
O ×4 at 0.5914 0.6325 0.3064
O ×4 at 0.4640 0.7006 0.6972
O ×4 at 0.1080 0.9582 0.7037
O ×4 at 0.4189 0.3515 0.7099
O ×4 at 0.7019 0.7940 0.6320
O ×4 at 0.5510 0.0192 0.6269
O ×4 at 0.7403 0.1356 0.6309
O ×4 at 0.6674 0.2096 0.0252
O ×4 at 0.7658 0.9074 0.0193
O ×4 at 0.5625 0.8856 0.0245
O ×4 at 0.3465 0.8087 0.9700
O ×4 at 0.2251 0.0885 0.9717
O ×4 at 0.4366 0.1331 0.9781
O ×4 at 0.3560 0.1986 0.3615
O ×4 at 0.4198 0.8665 0.3659
O ×4 at 0.2246 0.9526 0.3647
O ×4 at 0.9093 0.9144 0.4208
O ×4 at 0.5158 0.6669 0.4183
O ×4 at 0.5880 0.3826 0.4170
O ×4 at 0.5792 0.6288 0.5907
O ×4 at 0.5359 0.3011 0.6030
O ×4 at 0.8915 0.0251 0.5907
O ×4 at 0.6011 0.8590 0.7390
O ×4 at 0.6230 0.1792 0.7334
O ×4 at 0.7751 0.9804 0.7386
O ×4 at 0.7464 0.1384 0.9120
O ×4 at 0.7071 0.8134 0.9051
O ×4 at 0.5689 0.0476 0.9143
O ×4 at 0.2387 0.9319 0.0760
O ×4 at 0.3423 0.1900 0.0788
O ×4 at 0.4184 0.8887 0.0777
O ×4 at 0.4382 0.0645 0.2591
O ×4 at 0.3041 0.7913 0.2646
O ×4 at 0.2405 0.1296 0.2581
Volume 226.7 Å³ per formula unit, formation energy -3365 kJ/mol

### VRu2Sn
Space group Fm-3m (No. 225), 16 atoms in the conventional cell
Cell: a = 6.178 Å
V ×4 at 0.0000 0.0000 0.0000
Sn ×4 at 0.5000 0.0000 0.0000
Ru ×8 at 0.2500 0.2500 0.2500
Volume 59.0 Å³ per formula unit, formation energy -109 kJ/mol
Same arrangement of atoms: LiPdGa2, Zr2ReCo, ZrAu2In, CrTc2Ge

### K2Fe2P2O7F2
Space group P2_1/c (No. 14), 60 atoms in the conventional cell
Cell: a = 9.896 Å, b = 6.680 Å, c = 14.037 Å, β = 93.66 °
K ×4 at 0.4590 0.9248 0.3295
K ×4 at 0.0674 0.5231 0.1977
Fe ×4 at 0.7633 0.4937 0.3575
Fe ×2 at 0.0000 0.5000 0.5000
Fe ×2 at 0.5000 0.5000 0.5000
P ×4 at 0.7910 0.7443 0.0399
P ×4 at 0.7371 0.1579 0.4777
O ×4 at 0.8554 0.3019 0.4598
O ×4 at 0.3090 0.5607 0.1142
O ×4 at 0.3685 0.7372 0.4685
O ×4 at 0.1920 0.4940 0.9501
O ×4 at 0.1524 0.2066 0.0588
O ×4 at 0.8874 0.6603 0.6145
O ×4 at 0.3567 0.2896 0.4546
F ×4 at 0.5714 0.5483 0.3519
F ×4 at 0.1721 0.8842 0.2532
Volume 231.5 Å³ per formula unit, formation energy -3425 kJ/mol

QRuF6 in R-3m (No. 166): Q = K, Rb and Cs (±0.03 eV per atom)

KRuF6: a 7.430 Å; c 7.239 Å; Q–F distance 2.80 Å; formation energy -17.00 eV per formula unit. RbRuF6: a 7.604 Å; c 7.480 Å; Q–F distance 2.90 Å; formation energy -17.10 eV per formula unit. CsRuF6: a 7.860 Å; c 7.845 Å; Q–F distance 3.05 Å; formation energy -17.21 eV per formula unit.

Mixtures of solids and their lowest-energy products at 0 K

RuF3 + Dy → Ru + DyF3
Formation energies (kJ/mol): RuF3 -636; Dy 0; Ru 0; DyF3 -1699.
ΔE = 1×(0) + 1×(-1699) − 1×(-636) − 1×(0) = -1063 ± 10 kJ/mol

Dy2Se3 + Pm2Se3: no products of lower energy found

BeS + Y2S3: no products of lower energy found

Ru fluorides (±0.7 kcal/mol per atom of the compound)

| compound | F per Ru | formation energy per Ru (kcal/mol) | formation energy per F (kcal/mol) |
| --- | --- | --- | --- |
| RuF3 | 3.00 | -152 | -51 |
| RuF4 | 4.00 | -190 | -47 |
| RuF5 | 5.00 | -219 | -44 |
| RuF6 | 6.00 | -218 | -36 |

2 RuF5 + F2 -> 2 RuF6: 1 ± 6 kcal/mol, or 1 per F